# Crystal structures (calculated, ±1.2 kcal/mol per atom)

Mg2TlPb
Space group Fm-3m (No. 225), 16 atoms in the conventional cell
Cell: a = 7.294 Å
Mg ×8 at 0.7500 0.2500 0.2500
Tl ×4 at 0.0000 0.5000 0.0000
Pb ×4 at 0.0000 0.5000 0.5000
Volume 97.0 Å³ per formula unit, formation energy -8 kcal/mol

YbPd2Hg
Space group Fm-3m (No. 225), 16 atoms in the conventional cell
Cell: a = 6.616 Å
Yb ×4 at 0.5000 0.0000 0.0000
Hg ×4 at 0.0000 0.0000 0.0000
Pd ×8 at 0.2500 0.2500 0.7500
Volume 72.4 Å³ per formula unit, formation energy -62 kcal/mol
Same arrangement of atoms: MnRh2Pb, Ni2ZnSi, Hf2TcRe, MnIr2Ga